Crystal structures (computed, ±0.05 eV/atom)

### Li5CuHO4
Space group Pnma (No. 62), 88 atoms in the conventional cell
Cell: a = 8.779 Å, b = 8.734 Å, c = 10.461 Å
Li ×8 at 0.4821 0.5826 0.2978
Li ×8 at 0.5721 0.0658 0.0703
Li ×4 at 0.5747 0.7500 0.0761
Li ×4 at 0.6157 0.2500 0.5189
Li ×8 at 0.6050 0.5706 0.5131
Li ×8 at 0.7044 0.5868 0.8864
Cu ×4 at 0.5208 0.2500 0.2768
Cu ×4 at 0.7142 0.2500 0.8758
H ×8 at 0.7296 0.5655 0.1921
O ×4 at 0.5560 0.7500 0.8869
O ×8 at 0.5777 0.4122 0.3808
O ×8 at 0.5768 0.4121 0.8803
O ×4 at 0.5786 0.7500 0.3938
O ×8 at 0.7414 0.0659 0.6034
Volume 100.3 Å³ per formula unit, formation energy -1.692 eV/atom

### Li9Cu2H4O8
Space group Pmn2_1 (No. 31), 46 atoms in the conventional cell
Cell: a = 7.175 Å, b = 5.922 Å, c = 10.254 Å
Li ×2 at 0.5000 0.2880 0.0280
Li ×2 at 0.0000 0.1932 0.7791
Li ×4 at 0.7413 0.4590 0.8346
Li ×2 at 0.5000 0.6896 0.5608
Li ×2 at 0.0000 0.6638 0.7472
Li ×2 at 0.0000 0.8611 0.2591
Li ×4 at 0.7454 0.9429 0.6571
Cu ×2 at 0.0000 0.2209 0.4824
Cu ×2 at 0.0000 0.7492 0.9940
H ×4 at 0.7415 0.5122 0.0981
H ×4 at 0.7260 0.9425 0.4031
O ×4 at 0.2764 0.3853 0.1554
O ×2 at 0.5000 0.5086 0.3982
O ×2 at 0.5000 0.5223 0.9028
O ×4 at 0.7562 0.8805 0.3190
O ×2 at 0.5000 0.9879 0.1023
O ×2 at 0.5000 0.0009 0.5922
Volume 217.9 Å³ per formula unit, formation energy -1.605 eV/atom

### LiCu2H2P3O10
Space group P-1 (No. 2), 36 atoms in the conventional cell
Cell: a = 7.641 Å, b = 7.669 Å, c = 8.718 Å, α = 69.16 °, β = 75.71 °, γ = 67.42 °
Li ×2 at 0.6747 0.9019 0.6717
Cu ×2 at 0.3247 0.4417 0.0414
Cu ×2 at 0.5104 0.6535 0.5422
P ×2 at 0.2871 0.8595 0.9295
P ×2 at 0.7418 0.2515 0.7083
P ×2 at 0.1458 0.2216 0.6550
H ×2 at 0.9765 0.7336 0.8442
H ×2 at 0.9814 0.6055 0.7391
O ×2 at 0.8953 0.7093 0.7900
O ×2 at 0.4956 0.8194 0.8674
O ×2 at 0.7528 0.1100 0.8920
O ×2 at 0.1987 0.7152 0.9314
O ×2 at 0.6561 0.4607 0.7121
O ×2 at 0.9563 0.1978 0.6281
O ×2 at 0.1692 0.0751 0.8399
O ×2 at 0.6979 0.8653 0.4629
O ×2 at 0.1135 0.4203 0.6615
O ×2 at 0.6452 0.1768 0.6276
Volume 218.6 Å³ per formula unit, formation energy -1.935 eV/atom

### LiCu2H8P3O13
Space group P-1 (No. 2), 54 atoms in the conventional cell
Cell: a = 7.275 Å, b = 8.423 Å, c = 9.914 Å, α = 90.85 °, β = 105.17 °, γ = 107.25 °
Li ×2 at 0.6214 0.7425 0.6132
Cu ×2 at 0.1901 0.6226 0.9397
Cu ×2 at 0.5883 0.9629 0.8525
P ×2 at 0.0593 0.9438 0.8243
P ×2 at 0.2832 0.2775 0.9537
P ×2 at 0.1971 0.1966 0.6583
H ×2 at 0.0184 0.4288 0.6588
H ×2 at 0.2597 0.7967 0.5342
H ×2 at 0.2568 0.6711 0.6397
H ×2 at 0.0899 0.4451 0.3218
H ×2 at 0.2271 0.8481 0.2936
H ×2 at 0.4449 0.8332 0.3328
H ×2 at 0.3250 0.4574 0.2134
H ×2 at 0.5456 0.4283 0.6501
O ×2 at 0.1736 0.8470 0.9139
O ×2 at 0.0433 0.5437 0.6947
O ×2 at 0.0038 0.7823 0.3930
O ×2 at 0.0871 0.1179 0.9110
O ×2 at 0.3480 0.7443 0.5938
O ×2 at 0.3188 0.3153 0.8032
O ×2 at 0.1784 0.0154 0.7103
O ×2 at 0.5466 0.7725 0.9586
O ×2 at 0.3401 0.8527 0.2575
O ×2 at 0.2373 0.4200 0.0123
O ×2 at 0.3400 0.2284 0.5710
O ×2 at 0.1566 0.1278 0.2442
O ×2 at 0.3524 0.4652 0.3151
Volume 278.6 Å³ per formula unit, formation energy -1.649 eV/atom

---

Crystal structure (±5 kJ/mol per atom)

### RbLiCu2H3S2O10
Space group P1 (No. 1), 19 atoms in the conventional cell
Cell: a = 5.046 Å, b = 5.498 Å, c = 8.480 Å, α = 91.82 °, β = 97.76 °, γ = 101.69 °
Rb ×1 at 0.8013 0.4307 0.4524; neighbours 9 O at 2.81–3.48 Å
Li ×1 at 0.3389 0.9065 0.5481; neighbours 4 O at 1.83–2.06 Å
Cu ×1 at 0.5441 0.0087 0.0085; neighbours 5 O at 1.91–2.27 Å
Cu ×1 at 0.9894 0.5045 0.9468; neighbours 3 O at 1.94–2.25 Å
H ×1 at 0.3435 0.6610 0.1598; neighbours 1 O at 0.98 Å
H ×1 at 0.4993 0.3351 0.8360; neighbours 1 O at 0.97 Å
H ×1 at 0.4783 0.5249 0.0203; neighbours 1 O at 1.03 Å
S ×1 at 0.1474 0.0256 0.2760; neighbours 4 O at 1.46–1.49 Å
S ×1 at 0.9173 0.9741 0.7344; neighbours 4 O at 1.46–1.49 Å
O ×1 at 0.1991 0.7753 0.3150; neighbours 1 S at 1.49 Å, 1 Li at 2.06 Å, 1 Rb at 2.86 Å
O ×1 at 0.3035 0.1243 0.1477; neighbours 1 S at 1.48 Å, 1 Cu at 1.98 Å, 1 Rb at 3.48 Å
O ×1 at 0.0439 0.2395 0.7524; neighbours 1 S at 1.46 Å, 1 Cu at 2.25 Å, 1 Rb at 2.99 Å
O ×1 at 0.7903 0.8883 0.8772; neighbours 1 S at 1.49 Å, 1 Cu at 1.97 Å
O ×1 at 0.3709 0.6570 0.0471; neighbours 2 H at 0.98–1.03 Å, 2 Cu at 2.00 Å
O ×1 at 0.6086 0.3410 0.9393; neighbours 1 H at 0.97 Å, 2 Cu at 1.91–1.94 Å
O ×1 at 0.8564 0.0160 0.2284; neighbours 1 S at 1.46 Å, 1 Cu at 2.27 Å, 1 Rb at 3.00 Å
O ×1 at 0.1266 0.8264 0.7167; neighbours 1 S at 1.48 Å, 1 Li at 1.91 Å, 1 Rb at 3.11 Å
O ×1 at 0.2485 0.1876 0.4227; neighbours 1 S at 1.47 Å, 1 Li at 2.00 Å, 2 Rb at 2.81–2.88 Å
O ×1 at 0.7074 0.9226 0.5923; neighbours 1 S at 1.47 Å, 1 Li at 1.83 Å, 2 Rb at 3.04–3.07 Å
Volume 227.8 Å³ per formula unit, formation energy -2742 kJ/mol